## Relaxed crystal structures (calculated, machine-learned potential, ±5 kJ/mol per atom)

### Hf2CoAl3
Space group P6_3/mmc (No. 194), 12 atoms in the conventional cell
Cell: a = 5.202 Å, c = 8.223 Å
Hf ×4 at 0.3333 0.6667 0.9381; neighbours 9 Al at 2.97–3.03 Å, 3 Co at 3.05 Å, 4 Hf at 3.09–3.17 Å
Al ×6 at 0.8337 0.1663 0.7500; neighbours 2 Co at 2.54 Å, 4 Al at 2.59 Å, 6 Hf at 2.97–3.03 Å
Co ×2 at 0.0000 0.0000 0.0000; neighbours 6 Al at 2.54 Å, 6 Hf at 3.05 Å
Volume 96.3 Å³ per formula unit, formation energy -304 kJ/mol
Same arrangement of atoms: Zr2V3Si, Ta2V3Cu, Er2CoAl3, Na2LiAu3

### Ca3P2O8
Space group R-3m (No. 166), 39 atoms in the conventional cell
Cell: a = 5.223 Å, c = 18.584 Å
Ca ×3 at 0.6667 0.3333 0.3333; neighbours 12 O at 2.43–3.02 Å
Ca ×6 at 0.0000 0.0000 0.2031; neighbours 10 O at 2.24–2.67 Å
P ×6 at 0.3333 0.6667 0.0718; neighbours 4 O at 1.52–1.54 Å
O ×18 at 0.4937 0.9874 0.2336; neighbours 1 P at 1.54 Å, 4 Ca at 2.43–2.67 Å
O ×6 at 0.0000 0.0000 0.3234; neighbours 1 P at 1.52 Å, 4 Ca at 2.24–3.02 Å
Volume 146.4 Å³ per formula unit, formation energy -4078 kJ/mol
Same arrangement of atoms: Sr3As2O8, Sr3P2O8, Ba3P2O8, Ba3Nb2O8

### KN2
Space group Cmcm (No. 63), 12 atoms in the conventional cell
Cell: a = 6.575 Å, b = 5.753 Å, c = 5.750 Å
K ×4 at 0.0000 0.7566 0.2500; neighbours 10 N at 2.70–2.94 Å
N ×8 at 0.9108 0.7418 0.7500; neighbours 1 N at 1.17 Å, 5 K at 2.70–2.94 Å
Volume 54.4 Å³ per formula unit, formation energy -11 kJ/mol

## Relaxed crystal structures (±0.05 eV per atom)

### Nd6Ti4Al43
Space group P6_3/mcm (No. 193), 106 atoms in the conventional cell
Cell: a = 11.081 Å, c = 17.934 Å
Nd ×12 at 0.0000 0.4711 0.0956; neighbours 15 Al at 3.09–3.52 Å, 1 Nd at 3.49 Å, 1 Ti at 3.54 Å
Ti ×2 at 0.0000 0.0000 0.0000; neighbours 12 Al at 2.71–2.84 Å
Ti ×6 at 0.0000 0.2717 0.2500; neighbours 10 Al at 2.61–2.72 Å, 2 Nd at 3.54 Å
Al ×12 at 0.5964 0.4475 0.2500; neighbours 1 Ti at 2.70 Å, 7 Al at 2.77–2.86 Å, 2 Nd at 3.12 Å
Al ×12 at 0.0000 0.8448 0.6167; neighbours 2 Ti at 2.71 Å, 9 Al at 2.75–2.98 Å, 1 Nd at 3.52 Å
Al ×12 at 0.4950 0.2475 0.0000; neighbours 6 Al at 2.77–2.85 Å, 4 Nd at 3.13–3.41 Å
Al ×6 at 0.0000 0.8549 0.2500; neighbours 2 Ti at 2.61 Å, 10 Al at 2.78–2.91 Å
Al ×8 at 0.6667 0.3333 0.1270; neighbours 9 Al at 2.76–2.84 Å, 3 Nd at 3.26 Å
Al ×12 at 0.0000 0.7483 0.0298; neighbours 9 Al at 2.77–2.99 Å, 1 Ti at 2.84 Å, 2 Nd at 3.29–3.31 Å
Al ×24 at 0.3922 0.2342 0.1653; neighbours 1 Ti at 2.71 Å, 6 Al at 2.75–2.94 Å, 2 Nd at 3.09–3.37 Å
Volume 953.6 Å³ per formula unit, formation energy -19.39 eV per formula unit
Same arrangement of atoms: U6V4Al43

### CaTm2Te4
Space group P2/m (No. 10), 7 atoms in the conventional cell
Cell: a = 7.416 Å, b = 4.335 Å, c = 7.597 Å, β = 108.00 °
Ca ×1 at 0.0000 0.0000 0.0000; neighbours 6 Te at 3.10–3.15 Å, 2 Ca at 4.33 Å, 6 Tm at 4.37–4.41 Å
Tm ×1 at 0.5000 0.0000 0.5000; neighbours 6 Te at 2.98–3.04 Å, 6 Tm at 4.29–4.33 Å, 2 Ca at 4.41 Å
Tm ×1 at 0.0000 0.5000 0.5000; neighbours 6 Te at 3.04–3.07 Å, 6 Tm at 4.29–4.33 Å, 4 Ca at 4.37 Å
Te ×2 at 0.2616 0.5000 0.2563; neighbours 3 Tm at 3.04–3.07 Å, 2 Ca at 3.15 Å
Te ×2 at 0.7535 0.0000 0.2630; neighbours 3 Tm at 2.98–3.04 Å, 1 Ca at 3.10 Å
Volume 232.3 Å³ per formula unit, formation energy -11.81 eV per formula unit

### Cs2CuBiBr6
Space group Fm-3m (No. 225), 40 atoms in the conventional cell
Cell: a = 10.921 Å
Cs ×8 at 0.7500 0.2500 0.2500; neighbours 12 Br at 3.86 Å
Cu ×4 at 0.5000 0.5000 0.5000; neighbours 6 Br at 2.62 Å
Bi ×4 at 0.5000 0.0000 0.5000; neighbours 6 Br at 2.84 Å
Br ×24 at 0.2598 0.0000 0.0000; neighbours 1 Cu at 2.62 Å, 1 Bi at 2.84 Å, 4 Cs at 3.86 Å
Volume 325.6 Å³ per formula unit, formation energy -12.54 eV per formula unit
Same arrangement of atoms: Sr2BiNbO6, Rb2KTlCl6, Cs2KTaCl6, Cs2HgInI6